## Crystal structures (computed, ±0.03 eV/atom)

TiCl3
Space group P1 (No. 1), 24 atoms in the conventional cell
Cell: a = 6.095 Å, b = 6.131 Å, c = 17.500 Å, α = 89.99 °, β = 89.40 °, γ = 60.52 °
Ti ×1 at 0.4364 0.4544 0.6667; neighbours 6 Cl at 2.37–2.48 Å
Ti ×1 at 0.1139 0.0960 0.6668; neighbours 6 Cl at 2.37–2.49 Å
Ti ×1 at 0.0985 0.7846 0.3333; neighbours 6 Cl at 2.37–2.48 Å
Ti ×1 at 0.4551 0.1081 0.3337; neighbours 6 Cl at 2.37–2.49 Å
Ti ×1 at 0.1087 0.4574 0.9997; neighbours 6 Cl at 2.37–2.49 Å
Ti ×1 at 0.7874 0.0989 0.9999; neighbours 6 Cl at 2.37–2.49 Å
Cl ×1 at 0.1316 0.4246 0.7447; neighbours 2 Ti at 2.37–2.48 Å
Cl ×1 at 0.4524 0.1307 0.0776; neighbours 2 Ti at 2.37–2.49 Å
Cl ×1 at 0.7715 0.8006 0.4151; neighbours 2 Ti at 2.40 Å
Cl ×1 at 0.4273 0.8080 0.2547; neighbours 2 Ti at 2.37–2.48 Å
Cl ×1 at 0.1298 0.4532 0.2559; neighbours 2 Ti at 2.37–2.49 Å
Cl ×1 at 0.4178 0.1256 0.5887; neighbours 2 Ti at 2.37–2.48 Å
Cl ×1 at 0.7707 0.4207 0.5881; neighbours 2 Ti at 2.37–2.49 Å
Cl ×1 at 0.8029 0.7758 0.9183; neighbours 2 Ti at 2.41 Å
Cl ×1 at 0.4448 0.4248 0.9220; neighbours 2 Ti at 2.37–2.48 Å
Cl ×1 at 0.7816 0.0944 0.2526; neighbours 2 Ti at 2.40 Å
Cl ×1 at 0.0908 0.1296 0.9216; neighbours 2 Ti at 2.37–2.48 Å
Cl ×1 at 0.1278 0.7724 0.5861; neighbours 2 Ti at 2.40 Å
Cl ×1 at 0.4238 0.4404 0.4110; neighbours 2 Ti at 2.37–2.48 Å
Cl ×1 at 0.8068 0.4264 0.0786; neighbours 2 Ti at 2.37–2.49 Å
Cl ×1 at 0.1252 0.0868 0.4116; neighbours 2 Ti at 2.37–2.47 Å
Cl ×1 at 0.4202 0.7777 0.7483; neighbours 2 Ti at 2.40 Å
Cl ×1 at 0.0964 0.7802 0.0803; neighbours 2 Ti at 2.40 Å
Cl ×1 at 0.7786 0.1288 0.7447; neighbours 2 Ti at 2.37–2.48 Å
Volume 94.9 Å³ per formula unit, formation energy -1.870 eV/atom

TiCl3
Space group C2/m (No. 12), 16 atoms in the conventional cell
Cell: a = 6.043 Å, b = 10.739 Å, c = 5.850 Å, β = 90.25 °
Ti ×4 at 0.0000 0.3402 0.0000; neighbours 6 Cl at 2.37–2.49 Å
Cl ×4 at 0.1526 0.5000 0.7595; neighbours 2 Ti at 2.41 Å
Cl ×8 at 0.1809 0.1760 0.7660; neighbours 2 Ti at 2.37–2.49 Å
Volume 94.9 Å³ per formula unit, formation energy -1.869 eV/atom